Crystal structures (computed, ±3 kJ/mol per atom)

LuTe2
Space group P4/nmm (No. 129), 6 atoms in the conventional cell, origin choice 2
Cell: a = 4.357 Å, c = 8.611 Å
Lu ×2 at 0.2500 0.2500 0.2709; neighbours 9 Te at 3.08–3.20 Å, 4 Lu at 4.36 Å
Te ×2 at 0.7500 0.2500 0.0000; neighbours 4 Te at 3.08 Å, 4 Lu at 3.19 Å
Te ×2 at 0.2500 0.2500 0.6282; neighbours 5 Lu at 3.08–3.20 Å
Volume 81.7 Å³ per formula unit, formation energy −354 kJ/mol

K2HgNbF6
Space group I4/mmm (No. 139), 20 atoms in the conventional cell
Cell: a = 6.836 Å, c = 9.472 Å
K ×4 at 0.5000 0.0000 0.7500; neighbours 8 F at 3.41 Å
Nb ×2 at 0.0000 0.0000 0.0000; neighbours 6 F at 1.92–1.99 Å
Hg ×2 at 0.5000 0.5000 0.0000
F ×8 at 0.2938 0.2938 0.5000; neighbours 1 Nb at 1.99 Å, 4 K at 3.41 Å
F ×4 at 0.0000 0.0000 0.2027; neighbours 1 Nb at 1.92 Å
Volume 221.3 Å³ per formula unit, formation energy −2527 kJ/mol